# Crystal structures (computed, from a machine-learned potential, ±0.7 kcal/mol per atom)

### ZnWGe2O6
Space group C2/c (No. 15), 40 atoms in the conventional cell
Cell: a = 13.086 Å, b = 8.912 Å, c = 4.864 Å, β = 90.88 °
Zn ×4 at 0.0000 0.6295 0.7500
Ge ×8 at 0.1827 0.3891 0.7086
W ×4 at 0.0000 0.1078 0.7500
O ×8 at 0.1123 0.5519 0.5252
O ×8 at 0.0738 0.7456 0.0663
O ×8 at 0.4163 0.4434 0.9583
Volume 141.8 Å³ per formula unit, formation energy -394 kcal/mol

### Zn3W2Ge3O12
Space group Ia-3d (No. 230), 160 atoms in the conventional cell
Cell: a = 12.120 Å
Zn ×24 at 0.6250 0.0000 0.2500
Ge ×24 at 0.7500 0.1250 0.0000
W ×16 at 0.2500 0.2500 0.2500
O ×96 at 0.5913 0.1907 0.2211
Volume 222.5 Å³ per formula unit, formation energy -744 kcal/mol
Same arrangement of atoms: Zn3Fe2Ge3O12, Zn3Mo2Si3O12

### Y2GeO5
Space group C2/c (No. 15), 32 atoms in the conventional cell
Cell: a = 10.801 Å, b = 5.219 Å, c = 7.244 Å, β = 109.93 °
Y ×8 at 0.3300 0.0341 0.1696
Ge ×4 at 0.0000 0.0000 0.5000
O ×8 at 0.3707 0.7386 0.9756
O ×8 at 0.3554 0.7425 0.3971
O ×4 at 0.0000 0.8623 0.2500
Volume 96.0 Å³ per formula unit, formation energy -592 kcal/mol

### Y2GeO5
Space group C2/c (No. 15), 64 atoms in the conventional cell
Cell: a = 14.819 Å, b = 6.810 Å, c = 10.426 Å, β = 121.94 °
Y ×8 at 0.1376 0.1273 0.3369
Y ×8 at 0.9650 0.2421 0.5356
Ge ×8 at 0.6848 0.9062 0.8080
O ×8 at 0.9832 0.0968 0.1029
O ×8 at 0.8836 0.7962 0.1775
O ×8 at 0.9155 0.4957 0.8666
O ×8 at 0.2042 0.4253 0.4454
O ×8 at 0.8037 0.8461 0.8244
Volume 111.6 Å³ per formula unit, formation energy -613 kcal/mol

### Y2Ge2O7
Space group Fd-3m (No. 227), 88 atoms in the conventional cell, origin choice 2
Cell: a = 9.864 Å
Y ×16 at 0.2500 0.0000 0.7500
Ge ×16 at 0.0000 0.0000 0.0000
O ×48 at 0.5764 0.3750 0.8750
O ×8 at 0.8750 0.8750 0.3750
Volume 120.0 Å³ per formula unit, formation energy -765 kcal/mol
Same arrangement of atoms: Y2V2O7, Tm2Ti2O7, Nd2V2O7, Y2Sn2O7

### Y2GeO5
Space group Pnma (No. 62), 32 atoms in the conventional cell
Cell: a = 10.225 Å, b = 3.683 Å, c = 10.947 Å
Y ×4 at 0.1074 0.2500 0.2185
Y ×4 at 0.1365 0.2500 0.5554
Ge ×4 at 0.1776 0.2500 0.8771
O ×4 at 0.0082 0.7500 0.6051
O ×4 at 0.0116 0.2500 0.8442
O ×4 at 0.2245 0.2500 0.0352
O ×4 at 0.2299 0.7500 0.8794
O ×4 at 0.2391 0.7500 0.2308
Volume 103.0 Å³ per formula unit, formation energy -613 kcal/mol

### Y2Ge2O7
Space group P-1 (No. 2), 44 atoms in the conventional cell
Cell: a = 6.740 Å, b = 6.744 Å, c = 12.244 Å, α = 91.28 °, β = 96.18 °, γ = 91.85 °
Y ×2 at 0.8357 0.3095 0.1161
Y ×2 at 0.3356 0.0396 0.1139
Y ×2 at 0.8243 0.6115 0.3659
Y ×2 at 0.1115 0.1140 0.3618
Ge ×2 at 0.8616 0.8330 0.1143
Ge ×2 at 0.3461 0.5082 0.1720
Ge ×2 at 0.6358 0.1271 0.3780
Ge ×2 at 0.2984 0.6165 0.4036
O ×2 at 0.0895 0.2341 0.0168
O ×2 at 0.6664 0.9984 0.0806
O ×2 at 0.2896 0.7036 0.0868
O ×2 at 0.4984 0.3355 0.1221
O ×2 at 0.7981 0.6277 0.1848
O ×2 at 0.0280 0.0047 0.1871
O ×2 at 0.1444 0.3877 0.2250
O ×2 at 0.4732 0.5943 0.3077
O ×2 at 0.8050 0.2763 0.3129
O ×2 at 0.4158 0.0515 0.3020
O ×2 at 0.1123 0.7792 0.3704
O ×2 at 0.7940 0.9438 0.4308
O ×2 at 0.1603 0.4176 0.4502
O ×2 at 0.5518 0.2850 0.4798
Volume 138.2 Å³ per formula unit, formation energy -757 kcal/mol

### ZnY2GeO6
Space group Fm-3m (No. 225), 40 atoms in the conventional cell
Cell: a = 7.565 Å
Y ×8 at 0.7500 0.7500 0.2500
Zn ×4 at 0.0000 0.5000 0.5000
Ge ×4 at 0.0000 0.0000 0.5000
O ×24 at 0.2588 0.0000 0.0000
Volume 108.2 Å³ per formula unit, formation energy -626 kcal/mol
Same arrangement of atoms: RbK2NdF6, Cs2LiNdBr6, K2TmAuCl6, Ba2LuRuO6

# Crystal structures (±0.03 eV per atom)

Yb3GeO
Space group Imma (No. 74), 20 atoms in the conventional cell
Cell: a = 6.649 Å, b = 9.411 Å, c = 6.722 Å
Yb ×4 at 0.0000 0.2500 0.5624; neighbours 2 O at 2.39 Å, 4 Ge at 2.97–3.76 Å
Yb ×8 at 0.2500 0.0331 0.2500; neighbours 2 O at 2.38 Å, 4 Ge at 3.11–3.57 Å
Ge ×4 at 0.5000 0.2500 0.4965; neighbours 12 Yb at 2.97–3.76 Å
O ×4 at 0.0000 0.5000 0.5000; neighbours 6 Yb at 2.38 Å
Volume 105.2 Å³ per formula unit, formation energy -8.09 eV per formula unit

---

ZnGeO3
Space group R3c (No. 161), 30 atoms in the conventional cell
Cell: a = 4.992 Å, c = 12.976 Å
Zn ×6 at 0.0000 0.0000 0.7227; neighbours 6 O at 1.97–2.25 Å
Ge ×6 at 0.6667 0.3333 0.8327; neighbours 6 O at 1.86–1.94 Å
O ×18 at 0.3453 0.0559 0.9269; neighbours 2 Ge at 1.86–1.94 Å, 2 Zn at 1.97–2.25 Å
Volume 46.7 Å³ per formula unit, formation energy -9.41 eV per formula unit

---

Zn2Ge3O8
Space group P4_332 (No. 212), 52 atoms in the conventional cell
Cell: a = 8.184 Å
Zn ×8 at 0.2477 0.2477 0.2477; neighbours 4 O at 1.94–1.99 Å
Ge ×12 at 0.6250 0.1283 0.1217; neighbours 6 O at 1.81–1.97 Å
O ×8 at 0.8622 0.8622 0.8622; neighbours 3 Ge at 1.97 Å, 1 Zn at 1.99 Å
O ×24 at 0.1522 0.8535 0.1104; neighbours 2 Ge at 1.81–1.89 Å, 1 Zn at 1.94 Å
Volume 137.1 Å³ per formula unit, formation energy -25.54 eV per formula unit

---

ZnGeO3
Space group Amm2 (No. 38), 10 atoms in the conventional cell
Cell: a = 3.207 Å, b = 3.676 Å, c = 9.625 Å
Zn ×2 at 0.0000 0.5000 0.6668; neighbours 6 O at 2.00–2.23 Å
Ge ×2 at 0.5000 0.0000 0.4698; neighbours 5 O at 1.73–1.87 Å
O ×2 at 0.5000 0.5000 0.5062; neighbours 2 Ge at 1.87 Å, 2 Zn at 2.23 Å
O ×2 at 0.5000 0.0000 0.2902; neighbours 1 Ge at 1.73 Å, 2 Zn at 2.00 Å
O ×2 at 0.0000 0.0000 0.5677; neighbours 2 Ge at 1.86 Å, 2 Zn at 2.07 Å
Volume 56.7 Å³ per formula unit, formation energy -9.09 eV per formula unit

---

Zn2GeO4
Space group R-3 (No. 148), 126 atoms in the conventional cell
Cell: a = 14.210 Å, c = 9.509 Å
Zn ×18 at 0.2114 0.1900 0.9157; neighbours 4 O at 1.94–1.96 Å
Zn ×18 at 0.8821 0.5243 0.9161; neighbours 4 O at 1.94–1.98 Å
Ge ×18 at 0.8810 0.5280 0.5835; neighbours 4 O at 1.74 Å
O ×18 at 0.6611 0.9914 0.9179; neighbours 1 Ge at 1.74 Å, 2 Zn at 1.94 Å
O ×18 at 0.8813 0.4458 0.0831; neighbours 1 Ge at 1.75 Å, 2 Zn at 1.94 Å
O ×18 at 0.8775 0.4565 0.7350; neighbours 1 Ge at 1.75 Å, 2 Zn at 1.96–1.98 Å
O ×18 at 0.1248 0.9162 0.9031; neighbours 1 Ge at 1.74 Å, 2 Zn at 1.95 Å
Volume 92.4 Å³ per formula unit, formation energy -13.58 eV per formula unit

---

Zr3GeO8
Space group I-42m (No. 121), 24 atoms in the conventional cell
Cell: a = 4.992 Å, c = 10.405 Å
Zr ×2 at 0.0000 0.0000 0.5000; neighbours 8 O at 2.16–2.23 Å
Zr ×4 at 0.5000 0.0000 0.7500; neighbours 8 O at 2.04–2.44 Å
Ge ×2 at 0.0000 0.0000 0.0000; neighbours 4 O at 1.77 Å
O ×8 at 0.6963 0.6963 0.8413; neighbours 3 Zr at 2.04–2.16 Å
O ×8 at 0.7128 0.7128 0.5900; neighbours 1 Ge at 1.77 Å, 3 Zr at 2.23–2.44 Å
Volume 129.6 Å³ per formula unit, formation energy -40.38 eV per formula unit